Relaxed crystal structures (computed, machine-learned potential, ±3 kJ/mol per atom)

Na3NiO3
Space group P-1 (No. 2), 14 atoms in the conventional cell
Cell: a = 5.719 Å, b = 5.824 Å, c = 6.279 Å, α = 64.56 °, β = 89.18 °, γ = 85.99 °
Na ×2 at 0.0603 0.7671 0.4444
Na ×2 at 0.1399 0.7642 0.9829
Na ×2 at 0.4369 0.2610 0.7452
Ni ×2 at 0.3695 0.1850 0.3139
O ×2 at 0.2417 0.0965 0.1011
O ×2 at 0.2553 0.4667 0.3461
O ×2 at 0.3082 0.9176 0.6287
Volume 94.2 Å³ per formula unit, formation energy -940 kJ/mol

Ce
Space group Fm-3m (No. 225), 4 atoms in the conventional cell
Cell: a = 4.983 Å
Ce ×4 at 0.0000 0.0000 0.5000
Volume 30.9 Å³ per formula unit, formation energy 0 kJ/mol

Rb3Ni2N7O21
Space group Pnma (No. 62), 132 atoms in the conventional cell
Cell: a = 8.936 Å, b = 27.871 Å, c = 7.143 Å
Rb ×4 at 0.9844 0.7500 0.9127
Rb ×8 at 0.9976 0.9358 0.8796
Ni ×8 at 0.3695 0.8591 0.0961
N ×4 at 0.8756 0.7500 0.3745
N ×8 at 0.3408 0.9642 0.1029
N ×8 at 0.6834 0.8823 0.0842
N ×8 at 0.7561 0.8278 0.6958
O ×8 at 0.3169 0.9260 0.0046
O ×4 at 0.3364 0.7500 0.9612
O ×8 at 0.7521 0.0033 0.9077
O ×8 at 0.7069 0.8059 0.8295
O ×8 at 0.4545 0.9671 0.2002
O ×8 at 0.3919 0.8409 0.8138
O ×8 at 0.6567 0.9008 0.9336
O ×8 at 0.1770 0.8374 0.9472
O ×8 at 0.8961 0.7887 0.2867
O ×8 at 0.3177 0.8795 0.3595
O ×8 at 0.5829 0.8652 0.1879
Volume 444.8 Å³ per formula unit, formation energy -2417 kJ/mol